Relaxed crystal structures (calculated, ±5 kJ/mol per atom)

### MgW2O5
Space group P-1 (No. 2), 16 atoms in the conventional cell
Cell: a = 2.897 Å, b = 5.244 Å, c = 11.704 Å, α = 86.46 °, β = 88.99 °, γ = 89.80 °
Mg ×2 at 0.2684 0.8637 0.7568; neighbours 7 O at 2.05–2.36 Å
W ×2 at 0.7578 0.3668 0.8957; neighbours 5 O at 1.75–2.17 Å, 2 W at 2.90 Å
W ×2 at 0.2166 0.5710 0.4100; neighbours 6 O at 1.96–2.10 Å, 4 W at 2.51–2.90 Å
O ×2 at 0.2314 0.4169 0.2483; neighbours 2 W at 1.97–2.10 Å, 2 Mg at 2.06 Å
O ×2 at 0.2558 0.6569 0.9348; neighbours 3 W at 1.98–2.17 Å, 1 Mg at 2.29 Å
O ×2 at 0.2843 0.7037 0.5729; neighbours 3 W at 2.04–2.08 Å, 1 Mg at 2.36 Å
O ×2 at 0.2651 0.1894 0.6429; neighbours 2 W at 1.96–2.03 Å, 1 Mg at 2.10 Å
O ×2 at 0.2428 0.9334 0.1623; neighbours 1 W at 1.75 Å, 2 Mg at 2.05–2.07 Å
Volume 88.7 Å³ per formula unit, formation energy -1625 kJ/mol

### Ag3Zn
Space group I4/mmm (No. 139), 8 atoms in the conventional cell
Cell: a = 4.005 Å, c = 8.054 Å
Zn ×2 at 0.0000 0.0000 0.0000; neighbours 12 Ag at 2.83 Å
Ag ×4 at 0.5000 0.0000 0.7500; neighbours 8 Ag at 2.83 Å, 4 Zn at 2.84 Å
Ag ×2 at 0.0000 0.0000 0.5000; neighbours 4 Zn at 2.83 Å, 8 Ag at 2.84 Å
Volume 64.6 Å³ per formula unit, formation energy -15 kJ/mol
Same arrangement of atoms: CePr3, PtCd3, Mg3Ga, Na3Mo

### RbAcO3
Space group Pm-3m (No. 221), 5 atoms in the conventional cell
Cell: a = 4.595 Å
Rb ×1 at 0.0000 0.0000 0.0000; neighbours 12 O at 3.25 Å
Ac ×1 at 0.5000 0.5000 0.5000; neighbours 6 O at 2.30 Å
O ×3 at 0.5000 0.5000 0.0000; neighbours 2 Ac at 2.30 Å, 4 Rb at 3.25 Å
Volume 97.0 Å³ per formula unit, formation energy -922 kJ/mol
Same arrangement of atoms: ThMoO3, ZrTiO3, SrTcO3, CeGaO3

### Mg14FeZn
Space group Amm2 (No. 38), 32 atoms in the conventional cell
Cell: a = 9.993 Å, b = 6.279 Å, c = 10.741 Å
Mg ×2 at 0.0000 0.5000 0.6650; neighbours 12 Mg at 3.08–3.24 Å
Mg ×2 at 0.0000 0.0000 0.6649; neighbours 12 Mg at 3.08–3.22 Å
Mg ×4 at 0.5000 0.2491 0.9071; neighbours 2 Fe at 3.01–3.21 Å, 8 Mg at 3.01–3.15 Å, 2 Zn at 3.02–3.20 Å
Mg ×4 at 0.0000 0.2490 0.9180; neighbours 12 Mg at 3.08–3.26 Å
Mg ×8 at 0.2699 0.2524 0.0883; neighbours 1 Fe at 2.90 Å, 1 Zn at 2.92 Å, 10 Mg at 3.01–3.26 Å
Mg ×4 at 0.2516 0.5000 0.8336; neighbours 11 Mg at 3.04–3.15 Å, 1 Zn at 3.06 Å
Mg ×4 at 0.2555 0.0000 0.8310; neighbours 1 Fe at 3.01 Å, 11 Mg at 3.01–3.19 Å
Zn ×2 at 0.5000 0.5000 0.6673; neighbours 10 Mg at 2.92–3.20 Å, 2 Fe at 3.14 Å
Fe ×2 at 0.5000 0.0000 0.6676; neighbours 10 Mg at 2.90–3.21 Å, 2 Zn at 3.14 Å
Volume 337.0 Å³ per formula unit, formation energy 111 kJ/mol

### Na6Zn8Ta16Si15S21O144
Space group P1 (No. 1), 210 atoms in the conventional cell
Cell: a = 8.623 Å, b = 14.974 Å, c = 22.339 Å, α = 90.51 °, β = 90.04 °, γ = 90.02 °
Na: neighbours 5 to 6 O at 2.23–3.05 Å
Ta: neighbours 6 O at 1.81–2.20 Å
Zn: neighbours 4 to 6 O at 1.86–2.35 Å
Si: neighbours 4 O at 1.54–1.70 Å
S: neighbours 4 O at 1.42–1.56 Å
O: neighbours 0 to 1 Si at 1.54–1.70 Å, 0 to 1 Zn at 1.86–2.35 Å, 0 to 1 Na at 2.23–3.05 Å, 0 to 1 S at 1.42–1.56 Å, 0 to 1 Ta at 1.81–2.20 Å
Volume 2884.2 Å³ per formula unit, formation energy -46845 kJ/mol

### Mg2Cu3Si
Space group P6_3/mmc (No. 194), 12 atoms in the conventional cell
Cell: a = 5.003 Å, c = 7.831 Å
Mg ×4 at 0.3333 0.6667 0.0601; neighbours 9 Cu at 2.82–2.91 Å, 3 Si at 2.93 Å, 4 Mg at 2.97–3.04 Å
Cu ×6 at 0.1687 0.3374 0.7500; neighbours 2 Si at 2.44 Å, 4 Cu at 2.47–2.53 Å, 6 Mg at 2.82–2.91 Å
Si ×2 at 0.0000 0.0000 0.0000; neighbours 6 Cu at 2.44 Å, 6 Mg at 2.93 Å
Volume 84.9 Å³ per formula unit, formation energy -128 kJ/mol
Same arrangement of atoms: Ti2Cr3Si, Sc2Mn3Si, Nb2Ni3Ge, Ti2Ni3Si